Relaxed crystal structure (computed, from a machine-learned potential, ±0.7 kcal/mol per atom)

Y3TaO7
Space group P1 (No. 1), 22 atoms in the conventional cell
Cell: a = 5.343 Å, b = 7.434 Å, c = 8.169 Å, α = 63.80 °, β = 87.21 °, γ = 88.40 °
Y ×1; neighbours 6 O at 2.17–2.39 Å
Y ×1; neighbours 7 O at 2.20–2.40 Å
Y ×1; neighbours 7 O at 2.18–2.48 Å
Y ×1; neighbours 7 O at 2.10–2.76 Å
Y ×1; neighbours 6 O at 2.08–2.50 Å
Y ×1; neighbours 8 O at 2.18–2.98 Å
Ta ×1; neighbours 6 O at 1.92–2.12 Å
Ta ×1; neighbours 6 O at 1.90–2.22 Å
O ×1; neighbours 1 Ta at 2.02 Å, 3 Y at 2.39–2.46 Å
O ×1; neighbours 1 Ta at 2.12 Å, 3 Y at 2.17–2.39 Å
O ×1; neighbours 1 Ta at 1.96 Å, 3 Y at 2.29–2.43 Å
O ×1; neighbours 4 Y at 2.24–2.38 Å
O ×1; neighbours 4 Y at 2.20–2.27 Å
O ×1; neighbours 3 Y at 2.08–2.33 Å
O ×1; neighbours 4 Y at 2.18–2.25 Å
O ×1; neighbours 2 Ta at 1.98–2.12 Å, 2 Y at 2.26–2.98 Å
O ×1; neighbours 1 Ta at 2.07 Å, 3 Y at 2.21–2.30 Å
O ×1; neighbours 1 Ta at 1.93 Å, 3 Y at 2.27–2.81 Å
O ×1; neighbours 2 Ta at 1.98–2.22 Å, 2 Y at 2.30–2.76 Å
O ×1; neighbours 1 Ta at 1.90 Å, 2 Y at 2.32–2.36 Å
O ×1; neighbours 1 Ta at 1.93 Å, 3 Y at 2.41–2.50 Å
O ×1; neighbours 1 Ta at 1.92 Å, 2 Y at 2.20–2.30 Å
Volume 145.4 Å³ per formula unit, formation energy -942 kcal/mol